Crystal structures (calculated, from a machine-learned potential, ±5 kJ/mol per atom)

Li4VTe3O12
Space group P1 (No. 1), 40 atoms in the conventional cell
Cell: a = 4.952 Å, b = 5.124 Å, c = 17.392 Å, α = 90.69 °, β = 90.18 °, γ = 93.42 °
Li ×1 at 0.0167 0.9575 0.1558; neighbours 4 O at 1.94–2.33 Å
Li ×1 at 0.9764 0.0366 0.6547; neighbours 4 O at 1.94–2.31 Å
Li ×1 at 0.4386 0.9578 0.0551; neighbours 3 O at 1.87–1.98 Å
Li ×1 at 0.5543 0.0384 0.5547; neighbours 3 O at 1.87–1.96 Å
Li ×1 at 0.0056 0.5100 0.3436; neighbours 4 O at 1.94–2.17 Å
Li ×1 at 0.0019 0.4698 0.8414; neighbours 4 O at 1.91–2.17 Å
Li ×1 at 0.5091 0.4646 0.4164; neighbours 4 O at 1.96–2.14 Å
Li ×1 at 0.4832 0.5172 0.9144; neighbours 5 O at 1.93–2.41 Å
V ×1 at 0.9340 0.9751 0.9467; neighbours 6 O at 1.82–2.02 Å
V ×1 at 0.0648 0.9964 0.4476; neighbours 6 O at 1.81–2.09 Å
Te ×1 at 0.5489 0.9606 0.3020; neighbours 6 O at 1.87–1.97 Å
Te ×1 at 0.4438 0.0505 0.8015; neighbours 6 O at 1.88–1.96 Å
Te ×1 at 0.9669 0.4879 0.0360; neighbours 6 O at 1.84–1.99 Å
Te ×1 at 0.0223 0.5050 0.5360; neighbours 6 O at 1.84–1.97 Å
Te ×1 at 0.5252 0.4523 0.2007; neighbours 5 O at 1.98–2.31 Å
Te ×1 at 0.4760 0.5489 0.7001; neighbours 5 O at 1.99–2.28 Å
O ×1 at 0.3443 0.1323 0.3762; neighbours 1 Te at 1.88 Å, 1 Li at 1.96 Å, 1 V at 1.96 Å
O ×1 at 0.1869 0.1527 0.8733; neighbours 1 Te at 1.88 Å, 1 V at 1.98 Å, 2 Li at 2.00–2.41 Å
O ×1 at 0.8289 0.8740 0.3737; neighbours 1 V at 1.81 Å, 1 Te at 1.94 Å, 1 Li at 2.17 Å
O ×1 at 0.6672 0.8863 0.8773; neighbours 1 V at 1.82 Å, 1 Te at 1.95 Å, 1 Li at 2.16 Å
O ×1 at 0.3340 0.0733 0.2188; neighbours 2 Te at 1.91–2.14 Å, 1 Li at 1.97 Å
O ×1 at 0.2339 0.2217 0.7231; neighbours 1 Li at 1.94 Å, 2 Te at 1.96–2.05 Å
O ×1 at 0.7671 0.7792 0.2263; neighbours 1 Li at 1.94 Å, 2 Te at 1.97–2.04 Å
O ×1 at 0.6669 0.9258 0.7213; neighbours 2 Te at 1.91–2.13 Å, 1 Li at 1.98 Å
O ×1 at 0.1566 0.1753 0.0253; neighbours 1 Li at 1.91 Å, 1 Te at 1.91 Å, 1 V at 1.99 Å
O ×1 at 0.2523 0.2169 0.5255; neighbours 1 Li at 1.87 Å, 1 Te at 1.92 Å, 1 V at 1.95 Å
O ×1 at 0.7490 0.7874 0.0291; neighbours 1 Li at 1.87 Å, 1 Te at 1.93 Å, 1 V at 1.94 Å
O ×1 at 0.8385 0.8215 0.5289; neighbours 1 Li at 1.90 Å, 1 Te at 1.91 Å, 1 V at 2.00 Å
O ×1 at 0.7527 0.2876 0.2782; neighbours 2 Te at 1.95–1.98 Å, 1 Li at 1.99 Å
O ×1 at 0.6396 0.3754 0.8099; neighbours 2 Te at 1.88–2.28 Å, 2 Li at 1.91–2.12 Å
O ×1 at 0.3664 0.6321 0.3129; neighbours 2 Te at 1.87–2.31 Å, 2 Li at 1.94–2.14 Å
O ×1 at 0.2506 0.7141 0.7793; neighbours 2 Te at 1.95–1.99 Å, 1 Li at 2.03 Å
O ×1 at 0.8668 0.3445 0.4443; neighbours 1 Te at 1.92 Å, 2 Li at 1.97–2.06 Å, 1 V at 2.09 Å
O ×1 at 0.7311 0.3009 0.9662; neighbours 1 Te at 1.89 Å, 1 Li at 1.93 Å, 1 V at 2.02 Å
O ×1 at 0.2685 0.7106 0.4686; neighbours 1 V at 1.87 Å, 1 Te at 1.96 Å, 1 Li at 2.00 Å
O ×1 at 0.1372 0.6710 0.9464; neighbours 1 V at 1.90 Å, 1 Te at 1.99 Å, 2 Li at 2.01–2.17 Å
O ×1 at 0.7770 0.3184 0.1232; neighbours 2 Te at 1.97 Å, 1 Li at 2.33 Å
O ×1 at 0.7928 0.3169 0.6005; neighbours 1 Te at 1.84 Å, 2 Li at 1.96–1.99 Å
O ×1 at 0.2049 0.6741 0.1006; neighbours 1 Te at 1.84 Å, 2 Li at 1.98–2.01 Å
O ×1 at 0.2190 0.6795 0.6231; neighbours 2 Te at 1.97–1.99 Å, 1 Li at 2.31 Å
Volume 220.2 Å³ per formula unit, formation energy -3350 kJ/mol

Cr24CP11
Space group Pmm2 (No. 25), 36 atoms in the conventional cell
Cell: a = 3.172 Å, b = 21.504 Å, c = 6.217 Å
Cr ×1 at 0.5000 0.0000 0.9002; neighbours 5 P at 2.49 Å, 12 Cr at 2.64–3.34 Å
Cr ×2 at 0.5000 0.2519 0.4019; neighbours 5 P at 2.47–2.50 Å, 12 Cr at 2.64–3.37 Å
Cr ×1 at 0.5000 0.5000 0.8923; neighbours 4 P at 2.44 Å, 1 C at 2.48 Å, 12 Cr at 2.62–3.33 Å
Cr ×2 at 0.5000 0.8472 0.7997; neighbours 5 P at 2.47–2.53 Å, 12 Cr at 2.68–3.34 Å
Cr ×2 at 0.5000 0.1015 0.2965; neighbours 5 P at 2.47–2.52 Å, 12 Cr at 2.66–3.32 Å
Cr ×2 at 0.5000 0.3568 0.7908; neighbours 5 P at 2.44–2.55 Å, 12 Cr at 2.67–3.47 Å
Cr ×2 at 0.5000 0.5931 0.3208; neighbours 1 C at 2.27 Å, 4 P at 2.45–2.56 Å, 12 Cr at 2.56–3.47 Å
Cr ×2 at 0.0000 0.7465 0.7414; neighbours 4 P at 2.26–2.37 Å, 10 Cr at 2.64–3.17 Å
Cr ×1 at 0.0000 0.0000 0.2396; neighbours 4 P at 2.26–2.36 Å, 10 Cr at 2.64–3.17 Å
Cr ×1 at 0.0000 0.5000 0.2620; neighbours 2 C at 2.14 Å, 2 P at 2.36 Å, 10 Cr at 2.52–3.17 Å
Cr ×2 at 0.0000 0.9344 0.6279; neighbours 4 P at 2.27–2.35 Å, 10 Cr at 2.68–3.17 Å
Cr ×2 at 0.0000 0.1882 0.1279; neighbours 4 P at 2.28–2.37 Å, 10 Cr at 2.66–3.17 Å
Cr ×2 at 0.0000 0.4436 0.6183; neighbours 2 C at 2.14 Å, 2 P at 2.41–2.44 Å, 10 Cr at 2.42–3.17 Å
Cr ×2 at 0.0000 0.6805 0.1311; neighbours 4 P at 2.26–2.32 Å, 10 Cr at 2.73–3.17 Å
P ×2 at 0.0000 0.9153 0.9984; neighbours 9 Cr at 2.34–2.49 Å
P ×2 at 0.0000 0.1685 0.5001; neighbours 9 Cr at 2.35–2.49 Å
P ×2 at 0.0000 0.4199 0.0015; neighbours 9 Cr at 2.30–2.56 Å
P ×2 at 0.0000 0.6630 0.4999; neighbours 9 Cr at 2.32–2.50 Å
P ×2 at 0.5000 0.7452 0.0006; neighbours 9 Cr at 2.26–2.55 Å
P ×1 at 0.5000 0.0000 0.4992; neighbours 9 Cr at 2.26–2.52 Å
C ×1 at 0.5000 0.5000 0.4936; neighbours 9 Cr at 2.14–2.48 Å
Volume 424.0 Å³ per formula unit, formation energy -1221 kJ/mol

TiFe2Al
Space group Fm-3m (No. 225), 16 atoms in the conventional cell
Cell: a = 5.841 Å
Ti ×4 at 0.5000 0.5000 0.5000; neighbours 8 Fe at 2.53 Å, 6 Al at 2.92 Å
Al ×4 at 0.0000 0.0000 0.0000; neighbours 8 Fe at 2.53 Å, 6 Ti at 2.92 Å
Fe ×8 at 0.7500 0.2500 0.7500; neighbours 4 Al at 2.53 Å, 4 Ti at 2.53 Å, 6 Fe at 2.92 Å
Volume 49.8 Å³ per formula unit, formation energy -146 kJ/mol